Crystal structures (computed, ±0.05 eV per atom)

### HfCu2Ga
Space group Amm2 (No. 38), 8 atoms in the conventional cell
Cell: a = 4.023 Å, b = 2.839 Å, c = 10.598 Å
Hf ×2; neighbours 7 Cu at 2.64–3.02 Å, 4 Ga at 2.81 Å, 4 Hf at 2.84–4.02 Å
Ga ×2; neighbours 5 Cu at 2.40–2.96 Å, 4 Hf at 2.81 Å, 2 Ga at 2.84 Å
Cu ×2; neighbours 2 Ga at 2.40 Å, 3 Hf at 2.64–3.02 Å, 6 Cu at 2.67–2.84 Å
Cu ×2; neighbours 6 Cu at 2.67–2.84 Å, 3 Ga at 2.73–2.96 Å, 4 Hf at 2.94 Å
Volume 60.5 Å³ per formula unit, formation energy -0.61 eV per formula unit

---

### Nd2Ta2Cl2O7
Space group C2/m (No. 12), 26 atoms in the conventional cell
Cell: a = 15.284 Å, b = 3.904 Å, c = 6.862 Å, β = 113.81 °
Nd ×4; neighbours 6 O at 2.36–2.56 Å, 3 Cl at 2.85 Å
Ta ×4; neighbours 6 O at 1.90–2.24 Å
Cl ×4; neighbours 3 Nd at 2.85 Å
O ×4; neighbours 2 Ta at 1.97 Å, 1 Nd at 2.46 Å
O ×4; neighbours 2 Ta at 1.94–2.24 Å, 2 Nd at 2.56 Å
O ×2; neighbours 2 Ta at 1.90 Å
O ×4; neighbours 1 Ta at 1.97 Å, 3 Nd at 2.36–2.48 Å
Volume 187.3 Å³ per formula unit, formation energy -42.90 eV per formula unit

---

### SiO2
Space group P1 (No. 1), 12 atoms in the conventional cell
Cell: a = 5.094 Å, b = 5.224 Å, c = 6.929 Å, α = 72.84 °, β = 75.17 °, γ = 85.19 °
Si ×1; neighbours 4 O at 1.60–1.62 Å
Si ×1; neighbours 4 O at 1.59–1.64 Å
Si ×1; neighbours 4 O at 1.60–1.62 Å
Si ×1; neighbours 4 O at 1.61–1.63 Å
O ×1; neighbours 2 Si at 1.59 Å
O ×1; neighbours 2 Si at 1.60–1.62 Å
O ×1; neighbours 2 Si at 1.61 Å
O ×1; neighbours 2 Si at 1.61 Å
O ×1; neighbours 2 Si at 1.61 Å
O ×1; neighbours 2 Si at 1.63 Å
O ×1; neighbours 2 Si at 1.62 Å
O ×1; neighbours 2 Si at 1.62 Å
Volume 42.6 Å³ per formula unit, formation energy -9.28 eV per formula unit

---

### KOsH2NCl4
Space group P2_1 (No. 4), 18 atoms in the conventional cell
Cell: a = 7.274 Å, b = 7.516 Å, c = 7.848 Å, β = 117.30 °
K ×2; neighbours 8 Cl at 3.14–3.43 Å
H ×2
H ×2; neighbours 1 Os at 2.12 Å
Os ×2; neighbours 1 N at 1.64 Å, 1 H at 2.12 Å, 4 Cl at 2.33 Å
N ×2; neighbours 1 Os at 1.64 Å
Cl ×2; neighbours 1 Os at 2.33 Å, 2 K at 3.16–3.30 Å
Cl ×2; neighbours 1 Os at 2.33 Å, 2 K at 3.17–3.30 Å
Cl ×2; neighbours 1 Os at 2.34 Å, 2 K at 3.16–3.43 Å
Cl ×2; neighbours 1 Os at 2.34 Å, 2 K at 3.14–3.37 Å
Volume 190.7 Å³ per formula unit, formation energy -1.00 eV per formula unit

---

### TiTa2Re
Space group P4/mmm (No. 123), 4 atoms in the conventional cell
Cell: a = 4.558 Å, c = 3.179 Å
Ta ×2; neighbours 4 Re at 2.78 Å, 4 Ti at 2.78 Å, 6 Ta at 3.18–3.22 Å
Ti ×1; neighbours 8 Ta at 2.78 Å, 2 Ti at 3.18 Å, 4 Re at 3.22 Å
Re ×1; neighbours 8 Ta at 2.78 Å, 2 Re at 3.18 Å, 4 Ti at 3.22 Å
Volume 66.0 Å³ per formula unit, formation energy -0.76 eV per formula unit

---

### KAg2MgSbS4
Space group P1 (No. 1), 9 atoms in the conventional cell
Cell: a = 4.111 Å, b = 6.850 Å, c = 7.784 Å, α = 85.85 °, β = 76.17 °, γ = 78.46 °
K ×1; neighbours 7 S at 3.04–3.55 Å
Mg ×1; neighbours 4 S at 2.44–2.52 Å
Ag ×1; neighbours 4 S at 2.50–2.83 Å
Ag ×1; neighbours 3 S at 2.50–2.74 Å
Sb ×1; neighbours 3 S at 2.45–2.51 Å
S ×1; neighbours 1 Sb at 2.47 Å, 3 Ag at 2.50–2.74 Å, 2 K at 3.04–3.14 Å
S ×1; neighbours 2 Mg at 2.51 Å, 2 Ag at 2.53–2.62 Å, 2 K at 3.39–3.47 Å
S ×1; neighbours 1 Ag at 2.50 Å, 1 Mg at 2.50 Å, 1 Sb at 2.51 Å, 1 K at 3.55 Å
S ×1; neighbours 1 Mg at 2.44 Å, 1 Sb at 2.45 Å, 1 Ag at 2.83 Å, 2 K at 3.11–3.16 Å
Volume 208.5 Å³ per formula unit, formation energy -6.47 eV per formula unit

---

### CsNd
Space group R-3m (No. 166), 6 atoms in the conventional cell
Cell: a = 3.844 Å, c = 22.495 Å
Cs ×3; neighbours 6 Cs at 3.84 Å, 6 Nd at 4.36 Å
Nd ×3; neighbours 6 Nd at 3.84 Å, 6 Cs at 4.36 Å
Volume 95.9 Å³ per formula unit, formation energy 1.28 eV per formula unit

---

### ScP
Space group F-43m (No. 216), 8 atoms in the conventional cell
Cell: a = 5.900 Å
Sc ×4; neighbours 4 P at 2.55 Å, 12 Sc at 4.17 Å
P ×4; neighbours 4 Sc at 2.55 Å
Volume 51.3 Å³ per formula unit, formation energy -2.12 eV per formula unit


Polymorphs of Mg6GaHfO8 (±2 kcal/mol)

a) P1, 180.0 Å³ per formula unit, energy above the lowest 31.2 kcal/mol
   Hf: 6 O at 2.04–2.26 Å
   Mg: 4 to 6 O at 1.98–2.42 Å
   Ga: 4 O at 2.10–2.25 Å
   O: 0 to 2 Hf at 2.04–2.26 Å, 3 to 6 Mg at 1.98–2.42 Å, 0 to 2 Ga at 2.10–2.25 Å

b) P1, 184.0 Å³ per formula unit, energy above the lowest 0.0 kcal/mol
   Hf: 4 O at 1.95–2.13 Å
   Mg: 5 to 6 O at 1.99–2.24 Å
   Ga: 2 O at 2.00–2.24 Å
   O: 1 to 6 Mg at 1.99–2.24 Å, 0 to 2 Hf at 1.95–2.13 Å, 0 to 1 Ga at 2.00–2.24 Å


Polymorphs of Mg6HfGa (±1.2 kcal/mol)

a) Amm2, 167.0 Å³ per formula unit, relative energy 0.0 kcal/mol; a = 4.986 Å, b = 5.989 Å, c = 11.187 Å
   Hf (0.500, 0.500, 0.176): 2 Ga at 3.00 Å, 10 Mg at 3.03–3.20 Å
   Mg (0.500, 0.250, 0.424): 8 Mg at 2.99–3.13 Å, 2 Ga at 3.12–3.23 Å, 2 Hf at 3.15–3.20 Å
   Mg (0.000, 0.744, 0.079): 8 Mg at 2.92–3.24 Å, 2 Hf at 3.09 Å, 2 Ga at 3.09 Å
   Mg (0.000, 0.000, 0.320): 10 Mg at 3.00–3.24 Å, 2 Ga at 3.02 Å
   Mg (0.000, 0.500, 0.331): 10 Mg at 3.00–3.17 Å, 2 Hf at 3.03 Å
   Ga (0.500, 0.000, 0.168): 2 Hf at 3.00 Å, 10 Mg at 3.02–3.23 Å
b) Amm2, 168.4 Å³ per formula unit, relative energy 0.1 kcal/mol; a = 4.878 Å, b = 6.275 Å, c = 11.006 Å
   Hf (0.500, 0.500, 0.178): 2 Ga at 2.89 Å, 10 Mg at 3.08–3.23 Å
   Mg (0.000, 0.253, 0.082): 8 Mg at 3.01–3.20 Å, 1 Ga at 3.03 Å, 2 Hf at 3.08 Å
   Mg (0.000, 0.000, 0.328): 10 Mg at 3.01–3.20 Å, 2 Ga at 3.14 Å
   Mg (0.500, 0.750, 0.421): 8 Mg at 3.01–3.20 Å, 2 Hf at 3.10–3.23 Å, 2 Ga at 3.11 Å
   Mg (0.500, 0.000, 0.168): 10 Mg at 3.01–3.20 Å, 2 Hf at 3.14 Å
   Ga (0.000, 0.500, 0.319): 2 Hf at 2.89 Å, 8 Mg at 3.03–3.14 Å